# Polymorphs of TmMnO3 (calculated, ±3 kJ/mol)

1) Pnma, 55.2 Å³ per formula unit, energy above the lowest 9.0 kJ/mol
   Tm: 8 O at 2.21–2.55 Å
   Mn: 6 O at 1.91–2.22 Å
   O: 2 Mn at 1.91–2.22 Å, 3 Tm at 2.25–2.55 Å
   O: 2 Mn at 1.94 Å, 2 Tm at 2.21–2.27 Å

2) P6_3cm, 60.4 Å³ per formula unit, energy above the lowest 0.0 kJ/mol
   Tm: 7 O at 2.24–2.39 Å
   Tm: 7 O at 2.24–2.29 Å
   Mn: 5 O at 1.88–2.04 Å
   O: 3 Mn at 2.04 Å, 1 Tm at 2.39 Å
   O: 1 Mn at 1.88 Å, 3 Tm at 2.28–2.29 Å
   O: 1 Mn at 1.88 Å, 3 Tm at 2.24 Å
   O: 3 Mn at 2.04 Å, 1 Tm at 2.27 Å


# Polymorphs of TmNiAl (±0.5 kcal/mol)

a) Amm2, 50.8 Å³ per formula unit, relative energy 4.5 kcal/mol
   Tm: 5 Ni at 2.91–3.16 Å, 7 Al at 3.08–3.16 Å, 4 Tm at 3.21–3.42 Å
   Tm: 4 Tm at 2.97–3.21 Å, 7 Ni at 3.01–3.10 Å, 5 Al at 3.02–3.13 Å
   Al: 4 Ni at 2.52–2.66 Å, 2 Al at 2.72 Å, 6 Tm at 3.02–3.13 Å
   Al: 2 Ni at 2.59–2.68 Å, 4 Al at 2.61–2.72 Å, 6 Tm at 3.10–3.16 Å
   Ni: 6 Al at 2.59–2.68 Å, 6 Tm at 3.10–3.16 Å
   Ni: 2 Al at 2.52 Å, 4 Ni at 2.61–2.70 Å, 6 Tm at 2.91–3.04 Å
   Ni: 2 Al at 2.52 Å, 4 Ni at 2.61–2.66 Å, 6 Tm at 2.91–3.05 Å

b) P-62m, 52.2 Å³ per formula unit, relative energy 0.0 kcal/mol
   Tm: 5 Ni at 2.80–2.89 Å, 6 Al at 3.04–3.13 Å, 6 Tm at 3.62–3.74 Å
   Al: 4 Ni at 2.50–2.70 Å, 2 Al at 2.89 Å, 6 Tm at 3.04–3.13 Å
   Ni: 3 Al at 2.70 Å, 6 Tm at 2.80 Å
   Ni: 6 Al at 2.50 Å, 3 Tm at 2.89 Å


# Polymorphs of TmNiAs (±7 meV/atom)

1) P6_3/mmc, 52.0 Å³ per formula unit, energy above the lowest 0 meV/atom; a = 4.023 Å, c = 14.839 Å
   Tm (0.000, 0.000, 0.750): 6 Ni at 2.89 Å, 6 As at 3.02 Å, 8 Tm at 3.71–4.02 Å
   Tm (0.000, 0.000, 0.500): 6 As at 2.93 Å, 6 Ni at 3.06 Å, 8 Tm at 3.71–4.02 Å
   Ni (0.667, 0.333, 0.634): 3 As at 2.33 Å, 6 Tm at 2.89–3.06 Å
   As (0.667, 0.333, 0.120): 3 Ni at 2.33 Å, 6 Tm at 2.93–3.02 Å

2) P-6m2, 52.4 Å³ per formula unit, energy above the lowest 13 meV/atom; a = 4.000 Å, c = 3.784 Å
   Tm (0.667, 0.333, 0.500): 6 As at 2.99 Å, 6 Ni at 2.99 Å, 8 Tm at 3.78–4.00 Å
   Ni (0.000, 0.000, 0.000): 3 As at 2.31 Å, 6 Tm at 2.99 Å
   As (0.333, 0.667, 0.000): 3 Ni at 2.31 Å, 6 Tm at 2.99 Å


# Polymorphs of TmO3

A) P6_3/m, 58.2 Å³ per formula unit, energy above the lowest 579 meV/atom
   Tm: 9 O at 2.26–2.36 Å
   O: 3 Tm at 2.26–2.36 Å

B) Cm, 52.0 Å³ per formula unit, energy above the lowest 0 meV/atom
   Tm: 9 O at 2.15–3.09 Å
   O: 1 O at 1.33 Å, 2 Tm at 2.38 Å
   O: 3 Tm at 2.15 Å
   O: 1 O at 1.33 Å, 4 Tm at 2.53–3.09 Å


# Polymorphs of TmPaO4

1) P4/mmm, 75.0 Å³ per formula unit, relative energy 0 meV/atom
   Tm: 8 O at 2.32 Å
   Pa: 8 O at 2.28 Å
   O: 2 Pa at 2.28 Å, 2 Tm at 2.32 Å

2) I4_1/amd, 75.0 Å³ per formula unit, relative energy 0 meV/atom
   Tm: 8 O at 2.32 Å
   Pa: 8 O at 2.28 Å
   O: 2 Pa at 2.28 Å, 2 Tm at 2.32 Å


# Polymorphs of TmPt2Si2 (±0.8 kcal/mol)

A) Fmmm, 83.2 Å³ per formula unit, relative energy 0.0 kcal/mol
   Tm: 10 Si at 3.02–3.72 Å, 8 Pt at 3.20 Å, 4 Tm at 4.14 Å
   Si: 1 Si at 2.30 Å, 4 Pt at 2.44 Å, 5 Tm at 3.02–3.72 Å
   Pt: 4 Si at 2.44 Å, 4 Pt at 2.79–3.06 Å, 4 Tm at 3.20 Å
B) I4/mmm, 85.6 Å³ per formula unit, relative energy 7.5 kcal/mol
   Tm: 10 Pt at 3.21–3.66 Å, 8 Si at 3.24 Å, 4 Tm at 4.15 Å
   Si: 4 Pt at 2.38 Å, 4 Tm at 3.24 Å
   Pt: 4 Si at 2.38 Å, 1 Pt at 2.63 Å, 5 Tm at 3.21–3.66 Å